Crystal structures (computed, from a machine-learned potential, ±6 kJ/mol per atom)

### Sr2NBr
Space group R-3m (No. 166), 12 atoms in the conventional cell
Cell: a = 3.913 Å, c = 21.761 Å
Sr ×6 at 0.6667 0.3333 0.1056; neighbours 3 N at 2.62 Å, 3 Br at 3.22 Å
Br ×3 at 0.0000 0.0000 0.0000; neighbours 6 Sr at 3.22 Å
N ×3 at 0.3333 0.6667 0.1667; neighbours 6 Sr at 2.62 Å
Volume 96.2 Å³ per formula unit, formation energy −578 kJ/mol

### BeTa2
Space group I4/mcm (No. 140), 12 atoms in the conventional cell
Cell: a = 5.995 Å, c = 4.900 Å
Ta ×8 at 0.1605 0.6605 0.0000; neighbours 4 Be at 2.56 Å, 11 Ta at 2.72–3.18 Å
Be ×4 at 0.5000 0.5000 0.7500; neighbours 8 Ta at 2.56 Å
Volume 44.0 Å³ per formula unit, formation energy −54 kJ/mol

### Sr3MgMn2O7
Space group Cm (No. 8), 26 atoms in the conventional cell
Cell: a = 12.225 Å, b = 3.712 Å, c = 9.015 Å, β = 108.67 °
Sr ×2 at 0.7722 0.5000 0.9947; neighbours 7 O at 2.43–2.81 Å
Sr ×2 at 0.7228 0.0000 0.3560; neighbours 7 O at 2.36–3.28 Å
Sr ×2 at 0.5414 0.0000 0.5882; neighbours 7 O at 2.44–3.30 Å
Mg ×2 at 0.5394 0.0000 0.0094; neighbours 4 O at 1.95–2.01 Å
Mn ×2 at 0.8608 0.0000 0.7491; neighbours 4 O at 1.84–1.98 Å
Mn ×2 at 0.4881 0.5000 0.2450; neighbours 5 O at 1.85–2.44 Å
O ×2 at 0.8284 0.0000 0.1779; neighbours 1 Mn at 1.85 Å, 3 Sr at 2.36–2.43 Å
O ×2 at 0.4979 0.0000 0.2081; neighbours 2 Mn at 1.90 Å, 1 Mg at 2.01 Å, 3 Sr at 2.64–3.30 Å
O ×2 at 0.7253 0.0000 0.7994; neighbours 1 Mn at 1.85 Å, 3 Sr at 2.44–2.50 Å
O ×2 at 0.9084 0.5000 0.8136; neighbours 1 Mg at 1.97 Å, 2 Mn at 1.98 Å, 2 Sr at 2.68–2.98 Å
O ×2 at 0.6184 0.5000 0.4332; neighbours 1 Mn at 1.92 Å, 4 Sr at 2.48–2.67 Å
O ×2 at 0.5900 0.5000 0.0520; neighbours 2 Mg at 1.95 Å, 3 Sr at 2.44–3.28 Å, 1 Mn at 2.44 Å
O ×2 at 0.9069 0.0000 0.5736; neighbours 1 Mn at 1.84 Å, 3 Sr at 2.45 Å
Volume 193.8 Å³ per formula unit, formation energy −3266 kJ/mol

### URuB4
Space group Cmmm (No. 65), 24 atoms in the conventional cell
Cell: a = 7.323 Å, b = 9.374 Å, c = 3.516 Å
U ×4 at 0.0000 0.1999 0.0000; neighbours 14 B at 2.63–2.74 Å, 4 Ru at 2.97–3.12 Å, 5 U at 3.52–3.78 Å
B ×8 at 0.7232 0.8411 0.5000; neighbours 3 B at 1.75–1.87 Å, 2 Ru at 2.32 Å, 4 U at 2.71–2.74 Å
B ×4 at 0.8785 0.0000 0.5000; neighbours 3 B at 1.78–1.87 Å, 2 Ru at 2.26 Å, 4 U at 2.72 Å
B ×4 at 0.0000 0.4079 0.5000; neighbours 3 B at 1.73–1.75 Å, 4 Ru at 2.38 Å, 2 U at 2.63 Å
Ru ×4 at 0.6851 0.0000 0.0000; neighbours 10 B at 2.26–2.38 Å, 3 Ru at 2.71–3.52 Å, 4 U at 2.97–3.12 Å
Volume 60.3 Å³ per formula unit, formation energy −345 kJ/mol